# Li7NiO4F2 polymorphs (computed, ±7 meV/atom)

A) P1, 125.9 Å³ per formula unit, energy above the lowest 3 meV/atom
   Li: 0 to 3 F at 1.76–2.12 Å, 1 to 4 O at 1.83–2.48 Å
   Ni: 4 O at 1.81–1.93 Å
   O: 4 to 6 Li at 1.83–2.48 Å, 1 Ni at 1.81–1.93 Å
   F: 4 to 5 Li at 1.76–2.12 Å

B) P1, 126.3 Å³ per formula unit, energy above the lowest 7 meV/atom
   Li: 0 to 3 F at 1.77–2.31 Å, 1 to 4 O at 1.82–2.26 Å
   Ni: 4 O at 1.82–1.93 Å
   O: 4 to 6 Li at 1.82–2.26 Å, 1 Ni at 1.82–1.93 Å
   F: 4 to 6 Li at 1.77–2.31 Å

C) P1, 125.5 Å³ per formula unit, energy above the lowest 6 meV/atom
   Li: 2 to 3 O at 1.85–2.17 Å, 1 to 2 F at 1.85–2.17 Å
   Ni: 4 O at 1.80–1.91 Å
   O: 4 to 5 Li at 1.85–2.17 Å, 1 Ni at 1.80–1.91 Å
   F: 5 Li at 1.85–2.17 Å

D) P1, 126.0 Å³ per formula unit, energy above the lowest 0 meV/atom
   Li: 0 to 3 F at 1.78–2.04 Å, 1 to 5 O at 1.83–2.32 Å
   Ni: 4 O at 1.81–1.89 Å
   O: 5 to 6 Li at 1.83–2.32 Å, 1 Ni at 1.81–1.89 Å
   F: 4 to 5 Li at 1.78–2.04 Å